Crystal structures (calculated, from a machine-learned potential, ±0.03 eV/atom)

La8Ru4O21
Space group P6_3cm (No. 185), 66 atoms in the conventional cell
Cell: a = 9.844 Å, c = 10.811 Å
La ×6 at 0.0000 0.3974 0.5932; neighbours 8 O at 2.36–2.76 Å
La ×6 at 0.2399 0.2399 0.7330; neighbours 9 O at 2.44–2.87 Å
La ×4 at 0.6667 0.3333 0.3835; neighbours 9 O at 2.38–2.90 Å
Ru ×6 at 0.0000 0.6457 0.4014; neighbours 6 O at 1.96–2.01 Å
Ru ×2 at 0.0000 0.0000 0.4991; neighbours 6 O at 1.96–1.98 Å
O ×12 at 0.1623 0.4358 0.7705; neighbours 1 Ru at 1.98 Å, 3 La at 2.38–2.44 Å
O ×12 at 0.7036 0.1576 0.5331; neighbours 1 Ru at 1.97 Å, 4 La at 2.52–2.87 Å
O ×6 at 0.4434 0.0000 0.3779; neighbours 1 Ru at 2.01 Å, 4 La at 2.37–2.90 Å
O ×6 at 0.8435 0.0000 0.3836; neighbours 2 Ru at 1.96–1.98 Å, 2 La at 2.64 Å
O ×6 at 0.1579 0.0000 0.6089; neighbours 1 Ru at 1.96 Å, 3 La at 2.36–2.47 Å
Volume 453.7 Å³ per formula unit, formation energy -2.723 eV/atom

---

LaRuO3
Space group Pnma (No. 62), 20 atoms in the conventional cell
Cell: a = 5.902 Å, b = 7.783 Å, c = 5.389 Å
La ×4 at 0.4336 0.2500 0.0217; neighbours 9 O at 2.40–3.11 Å
Ru ×4 at 0.5000 0.0000 0.5000; neighbours 6 O at 2.01–2.08 Å
O ×4 at 0.0293 0.2500 0.9104; neighbours 2 Ru at 2.01 Å, 3 La at 2.40–3.11 Å
O ×8 at 0.8017 0.9547 0.6893; neighbours 2 Ru at 2.07 Å, 3 La at 2.41–2.68 Å
Volume 61.9 Å³ per formula unit, formation energy -2.366 eV/atom